Relaxed crystal structures (computed, ±0.03 eV per atom)

Co3S4
Space group Fd-3m (No. 227), 56 atoms in the conventional cell, origin choice 2
Cell: a = 9.458 Å
Co ×16 at 0.2500 0.7500 0.0000
Co ×8 at 0.1250 0.6250 0.6250
S ×32 at 0.7378 0.2378 0.2378
Volume 105.8 Å³ per formula unit, formation energy -3.56 eV per formula unit
Same arrangement of atoms: Fe3S4, Si3N4, Co3O4, Zr3N4

---

CoS2
Space group R3m (No. 160), 36 atoms in the conventional cell
Cell: a = 6.272 Å, c = 16.702 Å
Co ×3 at 0.3333 0.6667 0.5381
Co ×9 at 0.9720 0.4860 0.3765
S ×9 at 0.1726 0.8274 0.4534
S ×9 at 0.4929 0.9859 0.6222
S ×3 at 0.6667 0.3333 0.4629
S ×3 at 0.0000 0.0000 0.6421
Volume 47.4 Å³ per formula unit, formation energy -0.91 eV per formula unit

---

Co9S8
Space group Fm-3m (No. 225), 68 atoms in the conventional cell
Cell: a = 9.819 Å
Co ×32 at 0.6262 0.8738 0.8738
Co ×4 at 0.0000 0.0000 0.0000
S ×24 at 0.0000 0.7625 0.0000
S ×8 at 0.7500 0.7500 0.2500
Volume 236.7 Å³ per formula unit, formation energy -8.86 eV per formula unit

---

CoS2
Space group I-42d (No. 122), 12 atoms in the conventional cell
Cell: a = 4.858 Å, c = 9.279 Å
Co ×4 at 0.0000 0.5000 0.7500
S ×8 at 0.7423 0.7500 0.6250
Volume 54.7 Å³ per formula unit, formation energy 0.04 eV per formula unit
Same arrangement of atoms: CrS2, SnS2, ZnCl2, FeS2